Relaxed crystal structure (computed, ±3 kJ/mol per atom)

SiO2
Space group Imma (No. 74), 144 atoms in the conventional cell
Cell: a = 8.290 Å, b = 14.466 Å, c = 20.300 Å
Si ×16 at 0.8117 0.5642 0.5594; neighbours 4 O at 1.60 Å
Si ×16 at 0.1895 0.5551 0.1766; neighbours 4 O at 1.60 Å
Si ×8 at 0.3168 0.7500 0.5144; neighbours 4 O at 1.61 Å
Si ×8 at 0.8125 0.2500 0.6279; neighbours 4 O at 1.60 Å
O ×16 at 0.7143 0.3400 0.4411; neighbours 2 Si at 1.60 Å
O ×8 at 0.2500 0.5352 0.2500; neighbours 2 Si at 1.60 Å
O ×16 at 0.2141 0.5130 0.6283; neighbours 2 Si at 1.60 Å
O ×4 at 0.5000 0.7500 0.4883; neighbours 2 Si at 1.61 Å
O ×4 at 0.0000 0.7500 0.3516; neighbours 2 Si at 1.61 Å
O ×16 at 0.7247 0.6608 0.3425; neighbours 2 Si at 1.60 Å
O ×8 at 0.5000 0.5352 0.3296; neighbours 2 Si at 1.60 Å
O ×8 at 0.0000 0.5853 0.5488; neighbours 2 Si at 1.60 Å
O ×8 at 0.8013 0.2500 0.5486; neighbours 2 Si at 1.61 Å
O ×8 at 0.2528 0.5000 0.5000; neighbours 2 Si at 1.61 Å
Volume 50.7 Å³ per formula unit, formation energy -915 kJ/mol

* * *

Relaxed crystal structures (±1.5 kcal/mol per atom)

### MgCu2V2O12
Space group P1 (No. 1), 17 atoms in the conventional cell
Cell: a = 5.512 Å, b = 6.364 Å, c = 7.564 Å, α = 103.84 °, β = 90.02 °, γ = 113.69 °
Mg ×1 at 0.9942 0.9765 0.9711
V ×1 at 0.5019 0.9901 0.7216
V ×1 at 0.4570 0.9784 0.2575
Cu ×1 at 0.4943 0.4871 0.9792
Cu ×1 at 0.9930 0.4830 0.9778
O ×1 at 0.4218 0.9487 0.4842
O ×1 at 0.1545 0.2856 0.8905
O ×1 at 0.8370 0.6822 0.0682
O ×1 at 0.7067 0.8721 0.7556
O ×1 at 0.2273 0.8563 0.8113
O ×1 at 0.2618 0.0946 0.2081
O ×1 at 0.7926 0.2123 0.3068
O ×1 at 0.3259 0.6637 0.1079
O ×1 at 0.6581 0.3089 0.8455
O ×1 at 0.7351 0.0866 0.1128
O ×1 at 0.1404 0.4118 0.5853
O ×1 at 0.7986 0.6622 0.4165
Volume 234.5 Å³ per formula unit, formation energy -435 kcal/mol

### Cu6Pb9Ho20S42
Space group P1 (No. 1), 77 atoms in the conventional cell
Cell: a = 8.739 Å, b = 14.268 Å, c = 15.474 Å, α = 101.92 °, β = 105.23 °, γ = 101.97 °
Ho: neighbours 6 to 8 S at 2.60–3.69 Å
Cu: neighbours 4 S at 2.29–2.39 Å
Pb: neighbours 7 to 8 S at 2.73–3.57 Å
S: neighbours 0 to 2 Cu at 2.29–2.39 Å, 2 to 5 Ho at 2.60–3.69 Å, 0 to 3 Pb at 2.73–3.57 Å
Volume 1750.3 Å³ per formula unit, formation energy -3033 kcal/mol

### Li9Co5Mn2O16
Space group Cm (No. 8), 64 atoms in the conventional cell
Cell: a = 20.200 Å, b = 2.834 Å, c = 9.637 Å, β = 107.43 °
Li ×2 at 0.9382 0.5000 0.1990
Li ×2 at 0.8100 0.5000 0.5625
Li ×2 at 0.6876 0.5000 0.9251
Li ×2 at 0.8095 0.0000 0.0549
Li ×2 at 0.6884 0.0000 0.4528
Li ×2 at 0.5655 0.0000 0.8057
Li ×2 at 0.5651 0.5000 0.3348
Li ×2 at 0.9399 0.0000 0.6726
Li ×2 at 0.9992 0.5000 0.4925
Mn ×2 at 0.5007 0.5000 0.0005
Mn ×2 at 0.8758 0.0000 0.3732
Co ×2 at 0.7526 0.0000 0.7525
Co ×2 at 0.6254 0.0000 0.1257
Co ×2 at 0.8765 0.5000 0.8752
Co ×2 at 0.7481 0.5000 0.2481
Co ×2 at 0.6136 0.5000 0.6223
O ×2 at 0.5306 0.0000 0.1386
O ×2 at 0.8986 0.5000 0.5108
O ×2 at 0.7865 0.5000 0.8945
O ×2 at 0.9092 0.0000 0.0164
O ×2 at 0.7791 0.0000 0.3866
O ×2 at 0.6640 0.0000 0.7801
O ×2 at 0.6565 0.5000 0.2599
O ×2 at 0.5331 0.5000 0.6625
O ×2 at 0.8405 0.5000 0.2308
O ×2 at 0.7249 0.5000 0.6158
O ×2 at 0.5919 0.5000 0.9854
O ×2 at 0.7165 0.0000 0.1097
O ×2 at 0.5967 0.0000 0.4691
O ×2 at 0.9707 0.5000 0.8624
O ×2 at 0.9581 0.0000 0.3407
O ×2 at 0.8468 0.0000 0.7393
Volume 263.1 Å³ per formula unit, formation energy -1375 kcal/mol

### La3Si6N11
Space group P4bm (No. 100), 40 atoms in the conventional cell
Cell: a = 10.161 Å, c = 4.828 Å
La ×4 at 0.8190 0.3190 0.0180
La ×2 at 0.5000 0.5000 0.9976
Si ×8 at 0.2903 0.4219 0.5341
Si ×4 at 0.3834 0.8834 0.0432
N ×8 at 0.4197 0.3214 0.6410
N ×8 at 0.2676 0.4259 0.1798
N ×4 at 0.3468 0.8468 0.6966
N ×2 at 0.0000 0.5000 0.0714
Volume 249.2 Å³ per formula unit, formation energy -673 kcal/mol

### Mn7SiO12
Space group Cc (No. 9), 160 atoms in the conventional cell
Cell: a = 13.735 Å, b = 15.183 Å, c = 10.249 Å, β = 131.06 °
Mn ×4 at 0.8644 0.4764 0.2146
Mn ×4 at 0.1114 0.6011 0.4560
Mn ×4 at 0.8711 0.0243 0.7310
Mn ×4 at 0.6121 0.5139 0.7099
Mn ×4 at 0.8726 0.2836 0.2970
Mn ×4 at 0.1431 0.5250 0.7713
Mn ×4 at 0.1142 0.7727 0.2426
Mn ×4 at 0.6276 0.3735 0.4997
Mn ×4 at 0.1319 0.6227 0.0383
Mn ×4 at 0.1034 0.7177 0.7171
Mn ×4 at 0.0960 0.8635 0.9258
Mn ×4 at 0.8599 0.8644 0.9807
Mn ×4 at 0.8691 0.2567 0.7414
Mn ×4 at 0.8310 0.6221 0.4310
Si ×4 at 0.8966 0.8681 0.5332
Si ×4 at 0.8973 0.6125 0.0514
O ×4 at 0.0324 0.6044 0.5811
O ×4 at 0.7447 0.3383 0.4346
O ×4 at 0.2343 0.7029 0.2348
O ×4 at 0.0305 0.9466 0.2938
O ×4 at 0.7828 0.0203 0.4832
O ×4 at 0.8925 0.4019 0.3805
O ×4 at 0.7100 0.5246 0.1486
O ×4 at 0.2194 0.4862 0.6778
O ×4 at 0.9454 0.7696 0.5297
O ×4 at 0.7376 0.8622 0.3770
O ×4 at 0.7807 0.6628 0.5843
O ×4 at 0.6306 0.3979 0.7897
O ×4 at 0.7183 0.2935 0.6994
O ×4 at 0.9183 0.6248 0.2403
O ×4 at 0.4502 0.5632 0.9681
O ×4 at 0.0500 0.5426 0.8471
O ×4 at 0.5557 0.7792 0.3729
O ×4 at 0.5563 0.6213 0.5755
O ×4 at 0.4174 0.6178 0.2108
O ×4 at 0.8331 0.5083 0.0156
O ×4 at 0.5430 0.7270 0.8538
O ×4 at 0.2962 0.6540 0.6235
O ×4 at 0.9512 0.2726 0.5447
O ×4 at 0.0646 0.5846 0.1923
Volume 201.4 Å³ per formula unit, formation energy -969 kcal/mol

### Na6Zn2Ta4Si3P6O36
Space group Cc (No. 9), 228 atoms in the conventional cell
Cell: a = 15.250 Å, b = 8.716 Å, c = 22.024 Å, β = 90.13 °
Na ×4 at 0.5007 0.8852 0.7688
Na ×4 at 0.8191 0.8058 0.7629
Na ×4 at 0.6620 0.3738 0.0853
Na ×4 at 0.9886 0.9977 0.5040
Na ×4 at 0.8354 0.5123 0.1758
Na ×4 at 0.7045 0.1093 0.8365
Ta ×4 at 0.5003 0.4999 0.3544
Ta ×4 at 0.8345 0.5126 0.0218
Ta ×4 at 0.6620 0.0012 0.9774
Ta ×4 at 0.6645 0.0039 0.6872
Zn ×4 at 0.9983 0.0116 0.6399
Zn ×4 at 0.8183 0.5082 0.3226
Si ×4 at 0.6841 0.6355 0.4218
Si ×4 at 0.8296 0.2022 0.4124
Si ×4 at 0.5173 0.1389 0.0867
P ×4 at 0.8594 0.1508 0.7442
P ×4 at 0.5085 0.2236 0.7452
P ×4 at 0.6461 0.6454 0.7435
P ×4 at 0.9730 0.6377 0.4145
P ×4 at 0.6683 0.7092 0.0788
P ×4 at 0.8106 0.1479 0.0823
O ×4 at 0.9083 0.1249 0.6867
O ×4 at 0.5120 0.3274 0.6921
O ×4 at 0.6087 0.6066 0.6825
O ×4 at 0.5785 0.3801 0.2956
O ×4 at 0.5176 0.6834 0.3060
O ×4 at 0.8995 0.9414 0.2986
O ×4 at 0.7464 0.6510 0.3655
O ×4 at 0.8115 0.2995 0.3542
O ×4 at 0.9421 0.5503 0.3604
O ×4 at 0.9160 0.3927 0.9718
O ×4 at 0.8419 0.6881 0.9739
O ×4 at 0.7289 0.4323 0.9834
O ×4 at 0.5782 0.0540 0.0369
O ×4 at 0.6805 0.8042 0.0218
O ×4 at 0.7558 0.0974 0.0275
O ×4 at 0.7528 0.8896 0.6397
O ×4 at 0.6711 0.1790 0.6342
O ×4 at 0.5628 0.9204 0.6513
O ×4 at 0.8980 0.9263 0.5829
O ×4 at 0.5878 0.3873 0.5767
O ×4 at 0.5195 0.6822 0.5772
O ×4 at 0.5955 0.5347 0.4083
O ×4 at 0.9216 0.1040 0.4078
O ×4 at 0.9723 0.8120 0.4038
O ×4 at 0.7345 0.4278 0.2531
O ×4 at 0.9282 0.3770 0.2467
O ×4 at 0.8541 0.6804 0.2583
O ×4 at 0.9205 0.5630 0.0829
O ×4 at 0.7511 0.6071 0.0853
O ×4 at 0.8145 0.3242 0.0818
O ×4 at 0.5686 0.9047 0.9287
O ×4 at 0.7525 0.9251 0.9223
O ×4 at 0.6490 0.1898 0.9348
O ×4 at 0.7654 0.0772 0.7403
O ×4 at 0.5920 0.1154 0.7479
O ×4 at 0.6611 0.8271 0.7460
Volume 731.9 Å³ per formula unit, formation energy -3569 kcal/mol

### LiDyS2
Space group R-3m (No. 166), 12 atoms in the conventional cell
Cell: a = 3.890 Å, c = 18.278 Å
Li ×3 at 0.6667 0.3333 0.8333
Dy ×3 at 0.3333 0.6667 0.6667
S ×6 at 0.3333 0.6667 0.9161
Volume 79.8 Å³ per formula unit, formation energy -196 kcal/mol

### Ac3Sc
Space group P6_3/mmc (No. 194), 8 atoms in the conventional cell
Cell: a = 7.702 Å, c = 6.073 Å
Ac ×6 at 0.8276 0.1724 0.7500
Sc ×2 at 0.3333 0.6667 0.7500
Volume 156.0 Å³ per formula unit, formation energy 9 kcal/mol